## Li4Mn5Fe4O18 polymorphs (computed, machine-learned potential, ±20 kJ/mol)

A) Pbam, 305.7 Å³ per formula unit, relative energy 16.9 kJ/mol; a = 8.965 Å, b = 23.967 Å, c = 2.846 Å
   Li: 5 O at 2.08–2.27 Å
   Mn: 6 O at 1.84–1.98 Å
   Fe: 5 to 6 O at 1.94–2.11 Å
   O: 0 to 3 Mn at 1.84–1.98 Å, 0 to 3 Fe at 1.94–2.11 Å, 0 to 2 Li at 2.08–2.27 Å

B) P2_1/c, 310.1 Å³ per formula unit, relative energy 0.0 kJ/mol; a = 2.861 Å, b = 8.967 Å, c = 24.171 Å, β = 90.1 °
   Li: 4 to 5 O at 1.93–2.42 Å
   Mn: 6 O at 1.84–1.97 Å
   Fe: 5 to 6 O at 1.93–2.10 Å
   O: 0 to 3 Mn at 1.84–1.97 Å, 0 to 3 Fe at 1.93–2.10 Å, 0 to 2 Li at 1.93–2.42 Å

C) Pc, 310.0 Å³ per formula unit, relative energy 0.0 kJ/mol; a = 2.862 Å, b = 8.969 Å, c = 24.159 Å, β = 90.1 °
   Li: 4 to 5 O at 1.93–2.42 Å
   Mn: 6 O at 1.84–1.97 Å
   Fe: 5 to 6 O at 1.93–2.11 Å
   O: 0 to 3 Mn at 1.84–1.97 Å, 0 to 3 Fe at 1.93–2.11 Å, 0 to 2 Li at 1.93–2.42 Å

---

## Li4Mn5O9F polymorphs (±12 kJ/mol)

a) Cm, 182.9 Å³ per formula unit, energy above the lowest 0.0 kJ/mol; a = 9.682 Å, b = 2.828 Å, c = 13.677 Å, β = 102.3 °
   Li: 5 to 6 O at 1.97–2.26 Å, 0 to 1 F at 1.90 Å
   Mn: 4 to 6 O at 1.84–2.48 Å, 0 to 2 F at 2.15–2.35 Å
   O: 3 Mn at 1.84–2.48 Å, 1 to 3 Li at 1.97–2.26 Å
   F: 1 Li at 1.90 Å, 3 Mn at 2.15–2.35 Å

b) P1, 183.8 Å³ per formula unit, energy above the lowest 19.2 kJ/mol; a = 5.053 Å, b = 5.285 Å, c = 7.709 Å, α = 106.3 °, β = 103.1 °, γ = 102.3 °
   Li: 4 to 6 O at 1.91–2.47 Å, 0 to 1 F at 1.97–2.15 Å
   Mn: 5 to 6 O at 1.87–2.28 Å, 0 to 1 F at 2.27–2.41 Å
   O: 3 Mn at 1.87–2.28 Å, 1 to 3 Li at 1.91–2.47 Å
   F: 3 Li at 1.97–2.15 Å, 3 Mn at 2.27–2.41 Å

---

## Li4MnFe5O12 polymorphs (±3 kcal/mol)

a) P1, 214.6 Å³ per formula unit, relative energy 0.0 kcal/mol; a = 5.007 Å, b = 5.020 Å, c = 9.784 Å, α = 91.7 °, β = 90.1 °, γ = 119.2 °
   Li: 6 O at 2.00–2.41 Å
   Mn: 6 O at 1.87–1.93 Å
   Fe: 6 O at 1.83–2.22 Å
   O: 0 to 1 Mn at 1.87–1.93 Å, 2 to 3 Fe at 1.83–2.22 Å, 2 Li at 2.00–2.41 Å
b) C2, 220.2 Å³ per formula unit, relative energy 4.3 kcal/mol; a = 5.072 Å, b = 8.728 Å, c = 9.966 Å, β = 93.3 °
   Li: 4 to 5 O at 1.97–2.28 Å
   Mn: 6 O at 1.88–1.96 Å
   Fe: 6 O at 1.86–2.10 Å
   O: 0 to 1 Mn at 1.88–1.96 Å, 2 to 3 Fe at 1.86–2.10 Å, 1 to 2 Li at 1.97–2.28 Å

---

## Li4MnO2F2 polymorphs (±1.4 kcal/mol)

a) P2_1/c, 86.1 Å³ per formula unit, energy above the lowest 0.0 kcal/mol; a = 5.907 Å, b = 4.935 Å, c = 6.009 Å, β = 100.5 °
   Li (0.334, 0.525, 0.076): 3 O at 1.93–2.01 Å, 1 F at 1.97 Å
   Li (0.107, 0.013, 0.203): 1 O at 1.87 Å, 3 F at 1.90–1.92 Å
   Mn (0.500, 0.500, 0.500): 4 O at 2.04–2.21 Å, 2 F at 2.49 Å
   O (0.620, 0.318, 0.206): 4 Li at 1.87–2.01 Å, 2 Mn at 2.04–2.21 Å
   F (0.879, 0.766, 0.053): 4 Li at 1.90–1.97 Å, 1 Mn at 2.49 Å

b) Cmcm, 92.0 Å³ per formula unit, energy above the lowest 0.7 kcal/mol; a = 8.100 Å, b = 6.939 Å, c = 6.550 Å
   Li (0.167, 0.500, 0.000): 2 O at 1.87 Å, 2 F at 1.95 Å
   Li (0.344, 0.740, 0.750): 2 O at 1.90–1.92 Å, 2 F at 1.97 Å
   Mn (0.500, 0.627, 0.250): 2 O at 1.95 Å, 2 F at 2.18 Å
   O (0.276, 0.478, 0.750): 4 Li at 1.87–1.92 Å, 1 Mn at 1.95 Å
   F (0.500, 0.799, 0.528): 4 Li at 1.95–1.97 Å, 1 Mn at 2.18 Å

---

## Li4MnO2F3 polymorphs (±1.5 kcal/mol)

a) Cm, 85.1 Å³ per formula unit, energy above the lowest 2.8 kcal/mol; a = 9.210 Å, b = 3.852 Å, c = 6.462 Å, β = 132.0 °
   Li: 2 to 4 F at 1.93–2.28 Å, 2 to 3 O at 1.94–2.23 Å
   Mn: 3 O at 1.80–1.93 Å, 3 F at 2.03–2.21 Å
   O: 1 to 2 Mn at 1.80–1.93 Å, 4 to 5 Li at 1.94–2.23 Å
   F: 4 to 5 Li at 1.93–2.28 Å, 1 Mn at 2.03–2.21 Å

b) P-1, 85.7 Å³ per formula unit, energy above the lowest 0.0 kcal/mol; a = 4.987 Å, b = 5.138 Å, c = 7.499 Å, α = 109.6 °, β = 103.7 °, γ = 97.2 °
   Li: 3 to 4 F at 1.97–2.26 Å, 2 to 3 O at 1.96–2.21 Å
   Mn: 3 O at 1.82–1.93 Å, 3 F at 1.99–2.24 Å, 1 Mn at 2.79 Å
   O: 1 to 2 Mn at 1.82–1.93 Å, 4 to 5 Li at 1.96–2.21 Å
   F: 5 Li at 1.97–2.26 Å, 1 Mn at 1.99–2.24 Å

---

## Li4MnOF5 polymorphs (±7 kJ/mol)

A) Cm, 118.6 Å³ per formula unit, relative energy 30.8 kJ/mol; a = 5.747 Å, b = 9.994 Å, c = 12.393 Å, β = 90.0 °
   Li: 4 to 5 F at 1.76–2.31 Å, 0 to 1 O at 2.19–2.45 Å
   Mn: 2 F at 1.80–1.94 Å, 3 O at 1.91–1.95 Å
   O: 3 Mn at 1.91–1.95 Å, 1 to 2 Li at 2.19–2.45 Å
   F: 2 to 5 Li at 1.76–2.31 Å, 0 to 1 Mn at 1.80–1.94 Å
B) C2/m, 103.5 Å³ per formula unit, relative energy 0.0 kJ/mol; a = 9.698 Å, b = 3.711 Å, c = 6.191 Å, β = 111.7 °
   Li: 4 to 5 F at 1.84–2.19 Å, 1 O at 2.25–2.27 Å
   Mn: 2 O at 1.86 Å, 4 F at 1.90–2.16 Å
   O: 2 Mn at 1.86 Å, 4 Li at 2.25–2.27 Å
   F: 3 to 4 Li at 1.84–2.19 Å, 0 to 1 Mn at 1.90–2.16 Å